# Relaxed crystal structures (computed, from a machine-learned potential, ±1.2 kcal/mol per atom)

LiCaGaN2
Space group P2_1/c (No. 14), 20 atoms in the conventional cell
Cell: a = 5.762 Å, b = 6.910 Å, c = 5.872 Å, β = 90.05 °
Li ×4 at 0.1323 0.1039 0.5892; neighbours 4 N at 2.06–2.24 Å
Ca ×4 at 0.5222 0.6270 0.2423; neighbours 6 N at 2.43–2.63 Å
Ga ×4 at 0.8768 0.3597 0.4211; neighbours 4 N at 1.97–2.02 Å
N ×4 at 0.7601 0.1379 0.5977; neighbours 2 Ga at 1.97–2.01 Å, 2 Li at 2.09–2.16 Å, 3 Ca at 2.44–2.57 Å
N ×4 at 0.2216 0.1106 0.9295; neighbours 2 Ga at 2.00–2.02 Å, 2 Li at 2.06–2.24 Å, 3 Ca at 2.43–2.63 Å
Volume 58.4 Å³ per formula unit, formation energy -96 kcal/mol

Tb2SiSeO4
Space group Pbcm (No. 57), 32 atoms in the conventional cell
Cell: a = 6.018 Å, b = 6.954 Å, c = 10.758 Å
Tb ×4 at 0.8930 0.2500 0.5000; neighbours 6 O at 2.36–2.41 Å, 4 Se at 3.05–3.73 Å
Tb ×4 at 0.3684 0.4694 0.7500; neighbours 6 O at 2.38–2.51 Å, 3 Se at 2.88–3.49 Å
Si ×4 at 0.6115 0.7500 0.0000; neighbours 4 O at 1.62 Å
Se ×4 at 0.0779 0.1201 0.7500; neighbours 7 Tb at 2.88–3.73 Å
O ×8 at 0.7737 0.5701 0.4677; neighbours 1 Si at 1.62 Å, 3 Tb at 2.36–2.51 Å
O ×8 at 0.5543 0.2612 0.3799; neighbours 1 Si at 1.63 Å, 3 Tb at 2.38–2.41 Å
Volume 112.5 Å³ per formula unit, formation energy -621 kcal/mol